# Crystal structures (computed, machine-learned potential, ±0.07 eV/atom)

### La5Pb3
Space group P6_3/mcm (No. 193), 16 atoms in the conventional cell
Cell: a = 9.498 Å, c = 6.939 Å
La ×4 at 0.6667 0.3333 0.5000; neighbours 6 Pb at 3.40 Å, 8 La at 3.47–4.06 Å
La ×6 at 0.7566 0.7566 0.2500; neighbours 5 Pb at 3.26–3.75 Å, 10 La at 4.00–4.17 Å
Pb ×6 at 0.3927 0.3927 0.2500; neighbours 9 La at 3.26–3.75 Å
Volume 271.0 Å³ per formula unit, formation energy -0.741 eV/atom

### Na5La2Sc2P5SO24
Space group P1 (No. 1), 117 atoms in the conventional cell
Cell: a = 8.974 Å, b = 8.983 Å, c = 22.413 Å, α = 89.17 °, β = 89.66 °, γ = 60.78 °
Na: neighbours 6 to 8 O at 2.19–3.04 Å
La: neighbours 7 to 9 O at 2.28–3.32 Å
Sc: neighbours 6 O at 2.01–2.32 Å
P: neighbours 4 O at 1.51–1.57 Å
S: neighbours 4 O at 1.45–1.51 Å
O: neighbours 0 to 1 S at 1.45–1.51 Å, 0 to 1 Sc at 2.01–2.32 Å, 0 to 1 P at 1.51–1.57 Å, 0 to 3 Na at 2.19–3.04 Å, 0 to 2 La at 2.28–3.32 Å
Volume 525.6 Å³ per formula unit, formation energy -2.893 eV/atom

### PbUH2SiO7
Space group P2_1/c (No. 14), 48 atoms in the conventional cell
Cell: a = 6.711 Å, b = 6.878 Å, c = 13.225 Å, β = 104.59 °
U ×4 at 0.0238 0.7291 0.3223; neighbours 7 O at 1.82–2.58 Å
Si ×4 at 0.9054 0.7884 0.5735; neighbours 4 O at 1.61–1.65 Å
H ×4 at 0.6319 0.5281 0.3761; neighbours 1 O at 0.97 Å
H ×4 at 0.4349 0.4843 0.4121; neighbours 1 O at 0.97 Å
Pb ×4 at 0.5703 0.0738 0.3816; neighbours 7 O at 2.32–2.96 Å
O ×4 at 0.9120 0.5937 0.6450; neighbours 1 Si at 1.63 Å, 2 U at 2.28–2.58 Å
O ×4 at 0.7459 0.6892 0.2993; neighbours 1 U at 1.83 Å, 1 Pb at 2.88 Å
O ×4 at 0.0219 0.9398 0.6668; neighbours 1 Si at 1.65 Å, 2 U at 2.31–2.36 Å, 1 Pb at 2.96 Å
O ×4 at 0.6727 0.8656 0.5244; neighbours 1 Si at 1.62 Å, 2 Pb at 2.32 Å
O ×4 at 0.0427 0.7702 0.4900; neighbours 1 Si at 1.61 Å, 1 U at 2.21 Å, 1 Pb at 2.93 Å
O ×4 at 0.2970 0.7754 0.3367; neighbours 1 U at 1.82 Å, 1 Pb at 2.72 Å
O ×4 at 0.5687 0.4325 0.4123; neighbours 2 H at 0.97 Å, 1 Pb at 2.50 Å
Volume 147.7 Å³ per formula unit, formation energy -2.381 eV/atom

### CaBi4O8
Space group P1 (No. 1), 13 atoms in the conventional cell
Cell: a = 6.352 Å, b = 6.531 Å, c = 6.884 Å, α = 93.82 °, β = 113.42 °, γ = 115.81 °
Ca ×1 at 0.1927 0.6052 0.4785; neighbours 6 O at 2.27–2.68 Å
Bi ×1 at 0.6297 0.4015 0.5279; neighbours 5 O at 2.08–2.87 Å
Bi ×1 at 0.3528 0.4799 0.9876; neighbours 5 O at 2.12–2.60 Å
Bi ×1 at 0.9389 0.9960 0.4912; neighbours 6 O at 2.03–2.19 Å
Bi ×1 at 0.9786 0.9617 0.0254; neighbours 4 O at 2.05–2.92 Å
O ×1 at 0.9043 0.2789 0.6218; neighbours 3 Bi at 2.12–2.60 Å, 1 Ca at 2.68 Å
O ×1 at 0.5618 0.3365 0.2026; neighbours 2 Bi at 2.08–2.13 Å
O ×1 at 0.0262 0.8128 0.2819; neighbours 2 Bi at 2.05–2.19 Å, 1 Ca at 2.27 Å
O ×1 at 0.9862 0.7321 0.6518; neighbours 3 Bi at 2.12–2.92 Å, 1 Ca at 2.43 Å
O ×1 at 0.5451 0.7599 0.3670; neighbours 3 Bi at 2.03–2.82 Å, 1 Ca at 2.47 Å
O ×1 at 0.3125 0.2137 0.7433; neighbours 3 Bi at 2.03–2.87 Å
O ×1 at 0.0038 0.2032 0.2689; neighbours 2 Bi at 2.13–2.15 Å, 1 Ca at 2.41 Å
O ×1 at 0.5674 0.7185 0.8523; neighbours 2 Bi at 2.10–2.12 Å, 1 Ca at 2.49 Å
Volume 225.8 Å³ per formula unit, formation energy -1.283 eV/atom